Crystal structure (calculated, from a machine-learned potential, ±0.05 eV/atom)

### Cs2H2B12OF12
Space group P2_12_12_1 (No. 19), 116 atoms in the conventional cell
Cell: a = 9.658 Å, b = 10.190 Å, c = 15.015 Å
Cs ×4 at 0.4563 0.9934 0.1169
Cs ×4 at 0.9205 0.6872 0.2101
B ×4 at 0.5444 0.9939 0.5521
B ×4 at 0.6936 0.0838 0.5175
B ×4 at 0.6989 0.9092 0.5202
B ×4 at 0.5334 0.8495 0.4858
B ×4 at 0.4237 0.9886 0.4624
B ×4 at 0.5259 0.1337 0.4816
B ×4 at 0.7749 0.9965 0.4287
B ×4 at 0.6748 0.8516 0.4089
B ×4 at 0.5053 0.9005 0.3733
B ×4 at 0.5000 0.0758 0.3708
B ×4 at 0.6672 0.1351 0.4046
B ×4 at 0.6548 0.9908 0.3383
H ×4 at 0.2185 0.8324 0.3134
H ×4 at 0.0926 0.8644 0.3701
O ×4 at 0.1277 0.8714 0.3102
F ×4 at 0.5023 0.9982 0.6397
F ×4 at 0.7632 0.1580 0.5797
F ×4 at 0.7739 0.8430 0.5834
F ×4 at 0.4896 0.7318 0.5206
F ×4 at 0.2827 0.9877 0.4758
F ×4 at 0.4755 0.2499 0.5151
F ×4 at 0.9155 0.0021 0.4135
F ×4 at 0.7319 0.7364 0.3771
F ×4 at 0.4320 0.8296 0.3108
F ×4 at 0.7215 0.2499 0.3713
F ×4 at 0.4189 0.1383 0.3081
F ×4 at 0.6986 0.9869 0.2512
Volume 369.4 Å³ per formula unit, formation energy -1.915 eV/atom